# Relaxed crystal structures (computed, from a machine-learned potential, ±4 kJ/mol per atom)

Ca2Fe6Se9Cl4O27
Space group P6_3/m (No. 176), 96 atoms in the conventional cell
Cell: a = 12.035 Å, c = 12.677 Å
Ca ×4 at 0.3333 0.6667 0.1167
Fe ×6 at 0.4223 0.3087 0.2500
Fe ×6 at 0.5000 0.5000 0.0000
Se ×6 at 0.5599 0.5885 0.2500
Se ×12 at 0.3629 0.1691 0.0086
Cl ×6 at 0.2247 0.2947 0.2500
Cl ×2 at 0.6667 0.3333 0.2500
O ×12 at 0.3333 0.4976 0.0249
O ×12 at 0.3831 0.1871 0.1395
O ×6 at 0.4445 0.6247 0.2500
O ×12 at 0.5069 0.4674 0.1549
O ×12 at 0.5943 0.6827 0.0382
Volume 795.1 Å³ per formula unit, formation energy -6497 kJ/mol

ThS2
Space group Pnma (No. 62), 12 atoms in the conventional cell
Cell: a = 7.233 Å, b = 4.237 Å, c = 8.598 Å
Th ×4 at 0.2523 0.7500 0.8794
S ×4 at 0.6399 0.7500 0.9301
S ×4 at 0.5302 0.7500 0.3343
Volume 65.9 Å³ per formula unit, formation energy -667 kJ/mol

Na10Al4Ti4Si7S5O48
Space group P1 (No. 1), 234 atoms in the conventional cell
Cell: a = 8.604 Å, b = 14.996 Å, c = 21.470 Å, α = 89.28 °, β = 89.60 °, γ = 89.79 °
Na: neighbours 6 to 8 O at 2.24–3.03 Å
Ti: neighbours 6 O at 1.75–2.24 Å
Al: neighbours 5 to 6 O at 1.74–2.31 Å
Si: neighbours 4 O at 1.57–1.67 Å
S: neighbours 4 O at 1.43–1.51 Å
O: neighbours 0 to 1 S at 1.43–1.51 Å, 0 to 1 Al at 1.74–2.31 Å, 0 to 3 Na at 2.24–3.03 Å, 0 to 1 Si at 1.57–1.67 Å, 0 to 1 Ti at 1.75–2.24 Å
Volume 923.3 Å³ per formula unit, formation energy -19789 kJ/mol